Relaxed crystal structures (computed, from a machine-learned potential, ±0.05 eV per atom)

### KU3AsO15
Space group Cccm (No. 66), 80 atoms in the conventional cell
Cell: a = 8.010 Å, b = 11.975 Å, c = 13.278 Å
K ×4 at 0.5000 0.5000 0.5000; neighbours 10 O at 2.79–3.32 Å
U ×8 at 0.7500 0.2500 0.3624; neighbours 7 O at 1.82–2.41 Å
U ×4 at 0.5000 0.0000 0.5000; neighbours 8 O at 1.78–2.54 Å
As ×4 at 0.5000 0.0000 0.2500; neighbours 4 O at 1.68 Å
O ×8 at 0.3155 0.8425 0.5000; neighbours 3 U at 2.20–2.40 Å, 1 K at 3.15 Å
O ×16 at 0.4522 0.3189 0.1293; neighbours 1 U at 1.82 Å, 1 K at 2.79 Å
O ×4 at 0.5000 0.5000 0.2500; neighbours 2 K at 3.32 Å
O ×16 at 0.3878 0.9264 0.3339; neighbours 1 As at 1.68 Å, 2 U at 2.41–2.54 Å
O ×8 at 0.6767 0.9100 0.5000; neighbours 1 U at 1.78 Å, 1 K at 2.81 Å
O ×8 at 0.2500 0.2500 0.2789; neighbours 1 U at 1.88 Å
Volume 318.4 Å³ per formula unit, formation energy -39.93 eV per formula unit

---

### NaSn4P5SO24
Space group P1 (No. 1), 105 atoms in the conventional cell
Cell: a = 8.430 Å, b = 8.432 Å, c = 22.479 Å, α = 89.93 °, β = 89.86 °, γ = 60.17 °
Na: neighbours 6 O at 2.41–2.71 Å
Sn: neighbours 6 O at 1.96–2.16 Å
P: neighbours 4 O at 1.50–1.54 Å
S: neighbours 4 O at 1.45–1.48 Å
O: neighbours 0 to 1 P at 1.50–1.54 Å, 1 Sn at 1.96–2.16 Å, 0 to 1 S at 1.45–1.48 Å, 0 to 1 Na at 2.41–2.71 Å
Volume 462.1 Å³ per formula unit, formation energy -78.36 eV per formula unit

---

### Na2PtH18N6F6
Space group C2/c (No. 15), 132 atoms in the conventional cell
Cell: a = 14.151 Å, b = 8.411 Å, c = 12.750 Å, β = 121.83 °
Na ×8 at 0.1507 0.9303 0.8100; neighbours 3 F at 2.26–2.44 Å, 3 N at 2.44–2.49 Å
H ×8 at 0.8432 0.3742 0.0658; neighbours 1 N at 1.02 Å
H ×8 at 0.3952 0.8446 0.9803; neighbours 1 N at 1.02 Å
H ×8 at 0.8699 0.5250 0.0051; neighbours 1 N at 1.01 Å
H ×8 at 0.1125 0.6931 0.6498; neighbours 1 N at 1.02 Å
H ×8 at 0.6089 0.7403 0.8709; neighbours 1 N at 1.02 Å
H ×8 at 0.5714 0.0730 0.7163; neighbours 1 N at 1.01 Å
H ×8 at 0.2042 0.5926 0.7710; neighbours 1 N at 1.01 Å
H ×8 at 0.6024 0.7548 0.7389; neighbours 1 N at 1.02 Å
H ×8 at 0.7169 0.8031 0.8671; neighbours 1 N at 1.01 Å
Pt ×4 at 0.0000 0.0000 0.5000; neighbours 6 F at 1.93 Å
N ×8 at 0.6527 0.7249 0.8292; neighbours 3 H at 1.01 Å, 1 Na at 2.49 Å
N ×8 at 0.3400 0.9122 0.9884; neighbours 3 H at 1.01 Å, 1 Na at 2.44 Å
N ×8 at 0.1314 0.6533 0.7338; neighbours 3 H at 1.01 Å, 1 Na at 2.48 Å
F ×8 at 0.4944 0.7179 0.5461; neighbours 1 Pt at 1.94 Å
F ×8 at 0.9668 0.9284 0.6208; neighbours 1 Pt at 1.93 Å, 2 Na at 2.26–2.44 Å
F ×8 at 0.1553 0.9779 0.6274; neighbours 1 Pt at 1.93 Å, 1 Na at 2.40 Å
Volume 322.3 Å³ per formula unit, formation energy -27.48 eV per formula unit

---

### Na6Mg2C4SO16
Space group Fd-3m (No. 227), 232 atoms in the conventional cell, origin choice 2
Cell: a = 13.973 Å
Na ×48 at 0.1250 0.6250 0.8499; neighbours 8 O at 2.33–2.73 Å
Mg ×16 at 0.2500 0.5000 0.2500; neighbours 6 O at 2.03 Å
C ×32 at 0.0310 0.2190 0.5310; neighbours 3 O at 1.28 Å
S ×8 at 0.1250 0.6250 0.6250; neighbours 4 O at 1.48 Å
O ×32 at 0.1862 0.5638 0.6862; neighbours 1 S at 1.48 Å, 3 Na at 2.59 Å
O ×96 at 0.1050 0.2569 0.4931; neighbours 1 C at 1.28 Å, 1 Mg at 2.03 Å, 3 Na at 2.33–2.73 Å
Volume 341.0 Å³ per formula unit, formation energy -60.90 eV per formula unit

---

### Sr2Cu2NiO7
Space group Ima2 (No. 46), 48 atoms in the conventional cell
Cell: a = 24.438 Å, b = 5.117 Å, c = 5.099 Å
Sr ×8 at 0.1485 0.9968 0.5231; neighbours 9 O at 2.54–2.72 Å
Cu ×8 at 0.0595 0.0012 0.0222; neighbours 4 O at 1.84 Å
Ni ×4 at 0.2500 0.4242 0.4692; neighbours 4 O at 1.77–1.86 Å
O ×4 at 0.2500 0.0881 0.6087; neighbours 2 Ni at 1.84–1.86 Å, 2 Sr at 2.56 Å
O ×8 at 0.0746 0.7503 0.7718; neighbours 2 Cu at 1.85 Å, 2 Sr at 2.54 Å
O ×8 at 0.0756 0.2499 0.2724; neighbours 2 Cu at 1.84 Å, 2 Sr at 2.54 Å
O ×8 at 0.1808 0.5058 0.5260; neighbours 1 Ni at 1.77 Å, 4 Sr at 2.63–2.72 Å
Volume 159.4 Å³ per formula unit, formation energy -15.70 eV per formula unit

---

### NaGdGeO4
Space group Pnma (No. 62), 28 atoms in the conventional cell
Cell: a = 11.499 Å, b = 6.514 Å, c = 5.271 Å
Na ×4 at 0.0000 0.0000 0.0000; neighbours 6 O at 2.39–2.51 Å
Gd ×4 at 0.7217 0.7500 0.0004; neighbours 6 O at 2.25–2.38 Å
Ge ×4 at 0.5956 0.2500 0.9409; neighbours 4 O at 1.72–1.78 Å
O ×8 at 0.6711 0.4554 0.7906; neighbours 1 Ge at 1.78 Å, 2 Gd at 2.29–2.38 Å, 1 Na at 2.51 Å
O ×4 at 0.5448 0.7500 0.1809; neighbours 1 Ge at 1.74 Å, 1 Gd at 2.25 Å, 2 Na at 2.40 Å
O ×4 at 0.3919 0.7500 0.7331; neighbours 1 Ge at 1.72 Å, 1 Gd at 2.31 Å, 2 Na at 2.39 Å
Volume 98.7 Å³ per formula unit, formation energy -19.32 eV per formula unit

Relaxed crystal structures (±0.05 eV/atom)

### Na3YTa3Si3P3O24
Space group P1 (No. 1), 111 atoms in the conventional cell
Cell: a = 8.812 Å, b = 8.851 Å, c = 22.233 Å, α = 89.87 °, β = 89.83 °, γ = 60.16 °
Na: neighbours 6 to 9 O at 2.23–3.02 Å
Y: neighbours 6 O at 2.11–2.31 Å
Ta: neighbours 6 O at 1.87–2.15 Å
Si: neighbours 4 O at 1.56–1.70 Å
P: neighbours 4 O at 1.49–1.57 Å
O: neighbours 0 to 1 P at 1.49–1.57 Å, 0 to 1 Y at 2.11–2.31 Å, 0 to 3 Na at 2.23–3.02 Å, 0 to 1 Si at 1.56–1.70 Å, 0 to 1 Ta at 1.87–2.15 Å
Volume 501.4 Å³ per formula unit, formation energy -2.955 eV/atom

### Ir2S3
Space group R-3c (No. 167), 30 atoms in the conventional cell
Cell: a = 5.980 Å, c = 15.587 Å
Ir ×12; neighbours 6 S at 2.34–2.38 Å
S ×18; neighbours 4 Ir at 2.34–2.38 Å
Volume 80.5 Å³ per formula unit, formation energy -0.439 eV/atom
Same arrangement of atoms: Lu2S3, Ho2S3, Ga2O3, Ca3N2

### TbCu4In
Space group F-43m (No. 216), 24 atoms in the conventional cell
Cell: a = 7.188 Å
Tb ×4; neighbours 12 Cu at 2.98 Å, 4 In at 3.11 Å
In ×4; neighbours 12 Cu at 2.98 Å, 4 Tb at 3.11 Å
Cu ×16; neighbours 6 Cu at 2.53–2.55 Å, 3 In at 2.98 Å, 3 Tb at 2.98 Å
Volume 92.8 Å³ per formula unit, formation energy -0.312 eV/atom
Same arrangement of atoms: ZrTiMo4, GdNi4Au, HfTaV4, TmCu4Cd

### Ba10Pr5Sn4NbO30
Space group P-1 (No. 2), 50 atoms in the conventional cell
Cell: a = 8.492 Å, b = 10.367 Å, c = 10.409 Å, α = 80.66 °, β = 66.03 °, γ = 66.13 °
Ba ×2; neighbours 12 O at 2.80–3.23 Å
Ba ×2; neighbours 12 O at 2.79–3.27 Å
Ba ×2; neighbours 12 O at 2.79–3.26 Å
Ba ×2; neighbours 12 O at 2.79–3.26 Å
Ba ×2; neighbours 12 O at 2.79–3.22 Å
Pr ×2; neighbours 6 O at 2.20–2.28 Å
Pr ×2; neighbours 6 O at 2.20–2.28 Å
Pr ×1; neighbours 6 O at 2.20–2.28 Å
Nb ×1; neighbours 6 O at 1.99 Å
Sn ×2; neighbours 6 O at 2.06 Å
Sn ×2; neighbours 6 O at 2.06 Å
O ×2; neighbours 1 Sn at 2.06 Å, 1 Pr at 2.21 Å, 4 Ba at 2.80–3.20 Å
O ×2; neighbours 1 Sn at 2.06 Å, 1 Pr at 2.20 Å, 4 Ba at 2.79–3.23 Å
O ×2; neighbours 1 Sn at 2.06 Å, 1 Pr at 2.21 Å, 4 Ba at 2.79–3.20 Å
O ×2; neighbours 1 Sn at 2.06 Å, 1 Pr at 2.20 Å, 4 Ba at 2.79–3.20 Å
O ×2; neighbours 1 Sn at 2.06 Å, 1 Pr at 2.20 Å, 4 Ba at 2.80–3.21 Å
O ×2; neighbours 1 Sn at 2.06 Å, 1 Pr at 2.21 Å, 4 Ba at 2.80–3.20 Å
O ×2; neighbours 1 Sn at 2.06 Å, 1 Pr at 2.21 Å, 4 Ba at 2.80–3.21 Å
O ×2; neighbours 1 Sn at 2.06 Å, 1 Pr at 2.20 Å, 4 Ba at 2.81–3.20 Å
O ×2; neighbours 1 Sn at 2.06 Å, 1 Pr at 2.20 Å, 4 Ba at 2.79–3.23 Å
O ×2; neighbours 1 Sn at 2.06 Å, 1 Pr at 2.21 Å, 4 Ba at 2.79–3.21 Å
O ×2; neighbours 1 Sn at 2.06 Å, 1 Pr at 2.20 Å, 4 Ba at 2.81–3.22 Å
O ×2; neighbours 1 Sn at 2.06 Å, 1 Pr at 2.21 Å, 4 Ba at 2.79–3.23 Å
O ×2; neighbours 1 Nb at 1.99 Å, 1 Pr at 2.28 Å, 4 Ba at 2.80–3.27 Å
O ×2; neighbours 1 Nb at 1.99 Å, 1 Pr at 2.28 Å, 4 Ba at 2.80–3.26 Å
O ×2; neighbours 1 Nb at 1.99 Å, 1 Pr at 2.28 Å, 4 Ba at 2.80–3.26 Å
Volume 765.8 Å³ per formula unit, formation energy -3.021 eV/atom